Crystal structures (calculated, ±0.05 eV/atom)

### Na4RuH2N6O13
Space group C2/c (No. 15), 104 atoms in the conventional cell
Cell: a = 7.867 Å, b = 12.744 Å, c = 12.103 Å, β = 94.91 °
Na ×8 at 0.1513 0.8735 0.8789; neighbours 7 O at 2.36–2.53 Å
Na ×8 at 0.7420 0.0838 0.8049; neighbours 6 O at 2.32–2.57 Å
H ×8 at 0.4908 0.9403 0.8132; neighbours 1 O at 0.97 Å
Ru ×4 at 0.2500 0.2500 0.0000; neighbours 6 N at 2.05 Å
N ×8 at 0.6119 0.6255 0.9327; neighbours 2 O at 1.24 Å, 1 Ru at 2.05 Å
N ×8 at 0.4781 0.1745 0.9825; neighbours 2 O at 1.24 Å, 1 Ru at 2.06 Å
N ×8 at 0.7653 0.8091 0.8428; neighbours 2 O at 1.24–1.26 Å, 1 Ru at 2.06 Å
O ×8 at 0.4572 0.6159 0.9454; neighbours 1 N at 1.25 Å, 2 Na at 2.33–2.36 Å
O ×8 at 0.1782 0.0586 0.8751; neighbours 1 N at 1.24 Å, 2 Na at 2.34–2.37 Å
O ×8 at 0.5569 0.1927 0.8992; neighbours 1 N at 1.25 Å, 2 Na at 2.37–2.44 Å
O ×8 at 0.5470 0.1136 0.0530; neighbours 1 N at 1.24 Å, 1 Na at 2.45 Å
O ×8 at 0.7030 0.7631 0.7585; neighbours 1 N at 1.24 Å, 2 Na at 2.46–2.53 Å
O ×8 at 0.8444 0.8929 0.8277; neighbours 1 N at 1.26 Å, 3 Na at 2.45–2.57 Å
O ×4 at 0.5000 0.9862 0.7500; neighbours 2 H at 0.97 Å, 2 Na at 2.32 Å
Volume 302.2 Å³ per formula unit, formation energy -0.853 eV/atom

### NaH2NSO3
Space group P2_12_12_1 (No. 19), 96 atoms in the conventional cell
Cell: a = 5.447 Å, b = 12.336 Å, c = 15.494 Å
Na ×4 at 0.4521 0.5393 0.7286; neighbours 6 O at 2.34–2.49 Å
Na ×4 at 0.4488 0.7841 0.2314; neighbours 6 O at 2.28–2.58 Å
Na ×4 at 0.4952 0.7847 0.6353; neighbours 6 O at 2.30–2.43 Å
H ×4 at 0.6736 0.0024 0.4818; neighbours 1 N at 1.02 Å
H ×4 at 0.4813 0.0539 0.4076; neighbours 1 N at 1.02 Å
H ×4 at 0.9720 0.2541 0.4990; neighbours 1 N at 1.02 Å
H ×4 at 0.9922 0.3621 0.4355; neighbours 1 N at 1.02 Å
H ×4 at 0.4928 0.1324 0.0258; neighbours 1 N at 1.02 Å
H ×4 at 0.3700 0.0099 0.0156; neighbours 1 N at 1.02 Å
S ×4 at 0.4792 0.8739 0.4140; neighbours 3 O at 1.45–1.46 Å, 1 N at 1.64 Å
S ×4 at 0.0503 0.2114 0.3611; neighbours 3 O at 1.45–1.46 Å, 1 N at 1.64 Å
S ×4 at 0.4854 0.0465 0.1498; neighbours 3 O at 1.45 Å, 1 N at 1.64 Å
N ×4 at 0.5036 0.9962 0.4541; neighbours 2 H at 1.02 Å, 1 S at 1.64 Å
N ×4 at 0.9320 0.2844 0.4395; neighbours 2 H at 1.02 Å, 1 S at 1.64 Å
N ×4 at 0.5078 0.0531 0.0441; neighbours 2 H at 1.02 Å, 1 S at 1.64 Å
O ×4 at 0.2519 0.8752 0.3644; neighbours 1 S at 1.46 Å, 3 Na at 2.42–2.58 Å
O ×4 at 0.6884 0.8503 0.3577; neighbours 1 S at 1.46 Å, 3 Na at 2.36–2.49 Å
O ×4 at 0.4726 0.8026 0.4880; neighbours 1 S at 1.45 Å, 1 Na at 2.30 Å
O ×4 at 0.9863 0.2746 0.2844; neighbours 1 S at 1.46 Å, 3 Na at 2.39–2.48 Å
O ×4 at 0.9261 0.1081 0.3662; neighbours 1 S at 1.45 Å, 1 Na at 2.34 Å
O ×4 at 0.3153 0.2012 0.3709; neighbours 1 S at 1.46 Å, 1 Na at 2.28 Å
O ×4 at 0.2275 0.0553 0.1748; neighbours 1 S at 1.46 Å, 2 Na at 2.40–2.42 Å
O ×4 at 0.6325 0.1373 0.1797; neighbours 1 S at 1.45 Å, 2 Na at 2.32–2.35 Å
O ×4 at 0.5906 0.9429 0.1743; neighbours 1 S at 1.45 Å, 2 Na at 2.28–2.49 Å
Volume 86.8 Å³ per formula unit, formation energy -1.255 eV/atom

### Na3H2NSO8
Space group P2_1/m (No. 11), 30 atoms in the conventional cell
Cell: a = 5.121 Å, b = 6.873 Å, c = 10.550 Å, β = 102.69 °
Na ×2 at 0.7297 0.7500 0.4020; neighbours 7 O at 2.29–2.73 Å
Na ×4 at 0.8666 0.9955 0.7241; neighbours 6 O at 2.32–2.51 Å
H ×2 at 0.1248 0.7500 0.9394; neighbours 1 O at 0.97 Å
H ×2 at 0.8212 0.7500 0.9409; neighbours 1 O at 0.97 Å
S ×2 at 0.3259 0.7500 0.5791; neighbours 4 O at 1.47–1.48 Å
N ×2 at 0.5702 0.7500 0.1212; neighbours 3 O at 1.24 Å
O ×2 at 0.2162 0.7500 0.4366; neighbours 1 S at 1.48 Å, 4 Na at 2.41–2.73 Å
O ×2 at 0.8148 0.7500 0.1728; neighbours 1 N at 1.25 Å, 3 Na at 2.48–2.55 Å
O ×2 at 0.4022 0.7500 0.1913; neighbours 1 N at 1.25 Å, 3 Na at 2.47–2.51 Å
O ×2 at 0.4958 0.7500 0.0008; neighbours 1 N at 1.24 Å
O ×2 at 0.6217 0.7500 0.6014; neighbours 1 S at 1.48 Å, 3 Na at 2.29–2.32 Å
O ×4 at 0.7624 0.4249 0.3627; neighbours 1 S at 1.47 Å, 2 Na at 2.29–2.33 Å
O ×2 at 0.9464 0.7500 0.8840; neighbours 2 H at 0.97 Å, 2 Na at 2.36 Å
Volume 181.1 Å³ per formula unit, formation energy -1.529 eV/atom

### NaH2NSO3
Space group P2_1 (No. 4), 96 atoms in the conventional cell
Cell: a = 5.292 Å, b = 19.274 Å, c = 11.501 Å, β = 90.11 °
Na ×2 at 0.7934 0.2563 0.0681; neighbours 6 O at 2.33–2.47 Å
Na ×2 at 0.1706 0.7246 0.4175; neighbours 5 O at 2.38–2.61 Å, 1 N at 2.82 Å
Na ×2 at 0.4873 0.8744 0.1893; neighbours 6 O at 2.34–2.99 Å, 2 N at 2.48–2.74 Å
Na ×2 at 0.0650 0.1289 0.3282; neighbours 4 O at 2.31–2.82 Å, 2 N at 2.50 Å
Na ×2 at 0.8541 0.3406 0.3137; neighbours 7 O at 2.33–3.03 Å
Na ×2 at 0.2156 0.6620 0.1429; neighbours 5 O at 2.22–2.37 Å
H ×2 at 0.1061 0.4028 0.6436; neighbours 1 N at 1.02 Å
H ×2 at 0.5621 0.5244 0.9868; neighbours 1 N at 1.02 Å
H ×2 at 0.6093 0.6350 0.5116; neighbours 1 N at 1.03 Å
H ×2 at 0.1497 0.4326 0.9835; neighbours 1 N at 1.02 Å
H ×2 at 0.2487 0.4980 0.7908; neighbours 1 N at 1.01 Å
H ×2 at 0.8127 0.4989 0.7280; neighbours 1 N at 1.02 Å
H ×2 at 0.2978 0.5793 0.8154; neighbours 1 N at 1.02 Å
H ×2 at 0.6923 0.4496 0.6249; neighbours 1 N at 1.01 Å
H ×2 at 0.8647 0.9392 0.4891; neighbours 1 N at 1.01 Å
H ×2 at 0.2555 0.0543 0.9072; neighbours 1 N at 1.02 Å
H ×2 at 0.4641 0.0157 0.3295; neighbours 1 N at 1.01 Å
H ×2 at 0.9441 0.0408 0.1257; neighbours 1 N at 1.02 Å
S ×2 at 0.7096 0.6334 0.3389; neighbours 3 O at 1.44–1.69 Å, 1 N at 1.51 Å
S ×2 at 0.3414 0.3768 0.1107; neighbours 3 O at 1.44–1.69 Å, 1 N at 1.52 Å
S ×2 at 0.5991 0.4924 0.3597; neighbours 1 O at 1.66 Å, 1 S at 2.00 Å
S ×2 at 0.2520 0.4862 0.2921; neighbours 1 O at 1.66 Å, 1 S at 2.00 Å
S ×2 at 0.6745 0.8365 0.4755; neighbours 3 O at 1.45–1.46 Å, 1 N at 1.65 Å
S ×2 at 0.2907 0.1330 0.0481; neighbours 3 O at 1.45 Å, 1 N at 1.65 Å
N ×2 at 0.7762 0.6307 0.4666; neighbours 1 H at 1.03 Å, 1 S at 1.51 Å, 2 Na at 2.50–2.82 Å
N ×2 at 0.3312 0.4303 0.0134; neighbours 1 H at 1.02 Å, 1 S at 1.52 Å, 1 Na at 2.74 Å
N ×2 at 0.1585 0.5440 0.7999; neighbours 3 H at 1.01 Å, 1 Na at 2.50 Å
N ×2 at 0.6510 0.4769 0.6977; neighbours 3 H at 1.01 Å, 1 Na at 2.48 Å
N ×2 at 0.7774 0.9116 0.4254; neighbours 2 H at 1.01 Å, 1 S at 1.65 Å
N ×2 at 0.2816 0.0535 0.9948; neighbours 2 H at 1.02 Å, 1 S at 1.65 Å
O ×2 at 0.4486 0.6501 0.3116; neighbours 1 S at 1.45 Å, 2 Na at 2.31–2.39 Å
O ×2 at 0.1816 0.3164 0.1016; neighbours 1 S at 1.44 Å, 2 Na at 2.39–3.03 Å
O ×2 at 0.8989 0.6676 0.2695; neighbours 1 S at 1.44 Å, 2 Na at 2.23–2.48 Å
O ×2 at 0.6001 0.3633 0.1449; neighbours 1 S at 1.45 Å, 2 Na at 2.40–2.47 Å
O ×2 at 0.7407 0.5533 0.2808; neighbours 2 S at 1.66–1.69 Å
O ×2 at 0.2082 0.4085 0.2328; neighbours 2 S at 1.66–1.69 Å, 1 Na at 2.47 Å
O ×2 at 0.9813 0.8755 0.1934; neighbours 1 O at 1.33 Å, 2 Na at 2.61–2.68 Å
O ×2 at 0.6781 0.1626 0.4126; neighbours 1 O at 1.35 Å, 2 Na at 2.36–2.43 Å
O ×2 at 0.1794 0.7239 0.7371; neighbours 1 O at 1.34 Å, 3 Na at 2.33–2.36 Å
O ×2 at 0.7877 0.2849 0.8659; neighbours 1 O at 1.36 Å, 3 Na at 2.34–2.39 Å
O ×2 at 0.3793 0.7100 0.6694; neighbours 2 O at 1.34 Å, 2 Na at 2.81 Å
O ×2 at 0.0206 0.3087 0.8372; neighbours 2 O at 1.33–1.36 Å, 2 Na at 2.91–2.99 Å
O ×2 at 0.4931 0.8545 0.5647; neighbours 1 S at 1.45 Å, 1 Na at 2.33 Å
O ×2 at 0.0419 0.1600 0.0203; neighbours 1 S at 1.45 Å, 2 Na at 2.32–2.34 Å
O ×2 at 0.8917 0.7984 0.5219; neighbours 1 S at 1.46 Å, 2 Na at 2.38–2.46 Å
O ×2 at 0.4914 0.1728 0.9934; neighbours 1 S at 1.45 Å, 2 Na at 2.22–2.42 Å
O ×2 at 0.5600 0.8034 0.3748; neighbours 1 S at 1.45 Å, 2 Na at 2.56–2.61 Å
O ×2 at 0.3363 0.1234 0.1713; neighbours 1 S at 1.45 Å, 1 Na at 2.31 Å
Volume 97.8 Å³ per formula unit, formation energy -0.860 eV/atom